## Polymorphs of MgCe3 (computed, ±0.6 kcal/mol)

a) P-6m2, 117.9 Å³ per formula unit, relative energy 2.2 kcal/mol; a = 3.378 Å, c = 11.936 Å
   Ce (0.667, 0.333, 0.000): 18 Ce at 3.38–4.96 Å
   Ce (0.000, 0.000, 0.743): 12 Ce at 3.38–4.96 Å, 3 Mg at 3.50 Å
   Mg (0.667, 0.333, 0.500): 6 Mg at 3.38 Å, 6 Ce at 3.50 Å

b) Fm-3m, 127.1 Å³ per formula unit, relative energy 10.8 kcal/mol; a = 7.981 Å
   Ce (0.500, 0.000, 0.500): 8 Ce at 3.46 Å, 6 Mg at 3.99 Å
   Ce (0.750, 0.750, 0.250): 10 Ce at 3.46–3.99 Å, 4 Mg at 3.46 Å
   Mg (0.500, 0.500, 0.500): 14 Ce at 3.46–3.99 Å

c) Imm2, 121.4 Å³ per formula unit, relative energy 0.0 kcal/mol; a = 3.519 Å, b = 11.523 Å, c = 5.988 Å
   Ce (0.500, 0.500, 0.146): 4 Mg at 3.38–3.57 Å, 14 Ce at 3.48–4.95 Å
   Ce (0.500, 0.735, 0.511): 3 Mg at 3.36–3.69 Å, 12 Ce at 3.48–4.95 Å
   Mg (0.000, 0.500, 0.664): 10 Ce at 3.36–3.69 Å, 2 Mg at 3.52 Å

d) P6_3/mmc, 124.0 Å³ per formula unit, relative energy 3.5 kcal/mol; a = 7.124 Å, c = 5.641 Å
   Ce (0.827, 0.173, 0.250): 12 Ce at 3.42–4.92 Å, 4 Mg at 3.44–3.56 Å
   Mg (0.333, 0.667, 0.250): 12 Ce at 3.44–3.56 Å

e) Pm-3m, 124.0 Å³ per formula unit, relative energy 3.2 kcal/mol; a = 4.986 Å
   Ce (0.500, 0.500, 0.000): 14 Ce at 3.53–4.99 Å, 4 Mg at 3.53 Å
   Mg (0.000, 0.000, 0.000): 12 Ce at 3.53 Å

f) Pmm2, 117.2 Å³ per formula unit, relative energy 0.0 kcal/mol; a = 3.439 Å, b = 5.734 Å, c = 5.942 Å
   Ce (0.500, 0.500, 0.994): 10 Ce at 3.27–3.60 Å, 2 Mg at 3.56 Å
   Ce (0.000, 0.500, 0.461): 14 Ce at 3.27–5.07 Å, 4 Mg at 3.41 Å
   Ce (0.000, 0.000, 0.863): 4 Mg at 3.36–3.51 Å, 14 Ce at 3.43–5.07 Å
   Mg (0.500, 0.000, 0.349): 10 Ce at 3.36–3.56 Å, 2 Mg at 3.44 Å

g) I4/mmm, 120.0 Å³ per formula unit, relative energy 1.8 kcal/mol; a = 4.883 Å, c = 10.062 Å
   Ce (0.000, 0.000, 0.500): 4 Mg at 3.45 Å, 12 Ce at 3.51–4.88 Å
   Ce (0.500, 0.000, 0.250): 14 Ce at 3.45–5.03 Å, 4 Mg at 3.51 Å
   Mg (0.500, 0.500, 0.500): 12 Ce at 3.45–3.51 Å

* * *

## Polymorphs of MgCe5 (±7 meV/atom)

A) P-6m2, 181.5 Å³ per formula unit, energy above the lowest 14 meV/atom
   Ce: 12 Ce at 3.42–4.98 Å, 3 Mg at 3.50 Å
   Ce: 18 Ce at 3.42–4.99 Å
   Ce: 18 Ce at 3.42–4.99 Å
   Mg: 6 Mg at 3.42 Å, 6 Ce at 3.50 Å
B) P-62m, 183.4 Å³ per formula unit, energy above the lowest 16 meV/atom
   Ce: 14 Ce at 3.38–4.94 Å, 2 Mg at 3.48 Å
   Ce: 15 Ce at 3.50–4.94 Å, 3 Mg at 3.50 Å
   Mg: 12 Ce at 3.48–3.50 Å
C) Amm2, 182.6 Å³ per formula unit, energy above the lowest 6 meV/atom
   Ce: 12 Ce at 3.47–3.74 Å
   Ce: 14 Ce at 3.35–5.06 Å, 4 Mg at 3.46 Å
   Ce: 12 Ce at 3.35–4.89 Å, 2 Mg at 3.58 Å
   Ce: 16 Ce at 3.47–5.06 Å, 2 Mg at 3.48 Å
   Ce: 2 Mg at 3.37 Å, 12 Ce at 3.47–4.65 Å
   Mg: 10 Ce at 3.37–3.58 Å, 2 Mg at 3.48 Å
D) R32, 183.4 Å³ per formula unit, energy above the lowest 7 meV/atom
   Ce: 14 Ce at 3.48–4.97 Å, 2 Mg at 3.50 Å
   Ce: 15 Ce at 3.48–4.97 Å, 3 Mg at 3.51 Å
   Mg: 12 Ce at 3.50 Å
E) Cm, 184.8 Å³ per formula unit, energy above the lowest 0 meV/atom
   Ce: 2 Mg at 3.39 Å, 13 Ce at 3.47–4.94 Å
   Ce: 3 Mg at 3.39–3.64 Å, 13 Ce at 3.49–5.04 Å
   Ce: 2 Mg at 3.38 Å, 14 Ce at 3.48–5.03 Å
   Ce: 14 Ce at 3.48–5.03 Å, 1 Mg at 3.61 Å
   Ce: 16 Ce at 3.47–5.04 Å, 2 Mg at 3.53 Å
   Mg: 10 Ce at 3.38–3.64 Å, 2 Mg at 3.51 Å